Crystal structures (computed, ±0.05 eV/atom)

ZnCo4S8
Space group Cm (No. 8), 26 atoms in the conventional cell
Cell: a = 11.617 Å, b = 6.407 Å, c = 7.003 Å, β = 122.04 °
Zn ×2 at 0.3655 0.0000 0.5513
Co ×2 at 0.0192 0.5000 0.0222
Co ×4 at 0.2628 0.7247 0.9931
Co ×2 at 0.0041 0.0000 0.9862
S ×2 at 0.2348 0.0000 0.1741
S ×4 at 0.0297 0.7452 0.7876
S ×2 at 0.2831 0.5000 0.7745
S ×2 at 0.2418 0.5000 0.2175
S ×2 at 0.2856 0.0000 0.8037
S ×4 at 0.4902 0.2602 0.2047
Volume 220.9 Å³ per formula unit, formation energy -0.418 eV/atom

ZnCo2S5
Space group P-1 (No. 2), 16 atoms in the conventional cell
Cell: a = 3.421 Å, b = 6.385 Å, c = 13.282 Å, α = 93.48 °, β = 90.00 °, γ = 90.24 °
Zn ×2 at 0.2521 0.8839 0.8037
Co ×2 at 0.7501 0.4700 0.8940
Co ×2 at 0.2499 0.5267 0.3971
S ×2 at 0.2499 0.3578 0.2459
S ×2 at 0.2520 0.6656 0.9541
S ×2 at 0.2517 0.6639 0.5528
S ×2 at 0.7546 0.1609 0.6545
S ×2 at 0.2456 0.8371 0.1885
Volume 144.8 Å³ per formula unit, formation energy -0.326 eV/atom

Zn2CoS3
Space group P3m1 (No. 156), 6 atoms in the conventional cell
Cell: a = 3.798 Å, c = 9.325 Å
Zn ×1 at 0.3333 0.6667 0.3326
Zn ×1 at 0.0000 0.0000 0.6681
Co ×1 at 0.6667 0.3333 0.9998
S ×1 at 0.6667 0.3333 0.2475
S ×1 at 0.3333 0.6667 0.5832
S ×1 at 0.0000 0.0000 0.9187
Volume 116.5 Å³ per formula unit, formation energy -0.835 eV/atom

CoZr2S4
Space group Cm (No. 8), 14 atoms in the conventional cell
Cell: a = 13.191 Å, b = 3.634 Å, c = 6.266 Å, β = 117.85 °
Zr ×2 at 0.4990 0.0000 0.5067
Zr ×2 at 0.0038 0.0000 0.9953
Co ×2 at 0.1777 0.5000 0.0081
S ×2 at 0.3724 0.0000 0.7090
S ×2 at 0.3748 0.5000 0.2113
S ×2 at 0.1278 0.5000 0.3025
S ×2 at 0.1341 0.0000 0.7904
Volume 132.8 Å³ per formula unit, formation energy -1.473 eV/atom

CoSb2
Space group P2_1/c (No. 14), 12 atoms in the conventional cell
Cell: a = 6.465 Å, b = 6.360 Å, c = 6.501 Å, β = 117.46 °
Co ×4 at 0.7292 0.9993 0.7172
Sb ×4 at 0.6528 0.3567 0.8315
Sb ×4 at 0.8518 0.6399 0.6316
Volume 59.3 Å³ per formula unit, formation energy -0.239 eV/atom

CoSb
Space group P6_3/mmc (No. 194), 4 atoms in the conventional cell
Cell: a = 3.855 Å, c = 5.182 Å
Co ×2 at 0.0000 0.0000 0.0000
Sb ×2 at 0.3333 0.6667 0.2500
Volume 33.3 Å³ per formula unit, formation energy -0.216 eV/atom